Ca3XN (Pm-3m), X = P, As and Sb (calculated, ±0.05 eV/atom)

| compound | a (Å) | volume per formula unit (Å³) | X–Ca distance (Å) | formation energy (eV/atom) |
| --- | --- | --- | --- | --- |
| Ca3PN | 4.696 | 103.5 | 3.32 | −1.125 |
| Ca3AsN | 4.734 | 106.1 | 3.35 | −1.199 |
| Ca3SbN | 4.835 | 113.0 | 3.42 | −1.215 |

Reaction energies between solids at 0 K

Ca3N2 + 2 NdI3 ⟶ 3 CaI2 + 2 NdN   -627 ± 40 kJ/mol
Al2O3 + Sc2Te3 ⟶ Al2Te3 + Sc2O3   180 ± 30 kJ/mol
3 KCl + GdBr3 ⟶ 3 KBr + GdCl3   -55 ± 7 kJ/mol
3 Cs2S + 2 AlI3 ⟶ 6 CsI + Al2S3   -1038 ± 40 kJ/mol
Rb2O + MgBr2 ⟶ 2 RbBr + MgO   -545 ± 10 kJ/mol
3 BaS + Y2Se3 ⟶ 3 BaSe + Y2S3   -82 ± 30 kJ/mol

Ca3N2 + Gd2Se3 = 3 CaSe + 2 GdN   −563 ± 30 kJ/mol
4 NdN + 3 HfF4 = 4 NdF3 + Hf3N4   −945 ± 80 kJ/mol
3 NaCl + LaF3 = 3 NaF + LaCl3   158 ± 7 kJ/mol
4 KCl + ZrI4 = 4 KI + ZrCl4   −57 ± 9 kJ/mol
3 Cs2S + Sc2Te3 = 3 Cs2Te + Sc2S3   −358 ± 40 kJ/mol
Sr3N2 + 2 LaI3 = 3 SrI2 + 2 LaN   −615 ± 40 kJ/mol
Al2Se3 + Y2Te3 = Al2Te3 + Y2Se3   −12 ± 30 kJ/mol
3 Cs2S + Al2O3 = 3 Cs2O + Al2S3   1112 ± 30 kJ/mol

Crystal structures (±1.2 kcal/mol per atom)

### Ca3N2
Space group C2/m (No. 12), 30 atoms in the conventional cell
Cell: a = 14.989 Å, b = 3.777 Å, c = 9.292 Å, β = 100.33 °
Ca ×4 at 0.1258 0.0000 0.7803; neighbours 5 N at 2.36–2.68 Å
Ca ×4 at 0.2904 0.5000 0.8778; neighbours 4 N at 2.40–2.63 Å
Ca ×4 at 0.3279 0.5000 0.5335; neighbours 4 N at 2.33–2.49 Å
Ca ×4 at 0.4680 0.0000 0.8393; neighbours 4 N at 2.36–2.70 Å
Ca ×2 at 0.5000 0.0000 0.5000; neighbours 6 N at 2.67–2.81 Å
N ×4 at 0.3597 0.0000 0.0127; neighbours 7 Ca at 2.40–2.70 Å
N ×4 at 0.0314 0.0000 0.3125; neighbours 6 Ca at 2.33–2.67 Å
N ×4 at 0.3162 0.0000 0.3682; neighbours 7 Ca at 2.42–2.81 Å
Volume 86.3 Å³ per formula unit, formation energy -93 kcal/mol

### Ca2N
Space group R-3m (No. 166), 9 atoms in the conventional cell
Cell: a = 3.611 Å, c = 19.076 Å
Ca ×6 at 0.6667 0.3333 0.0652; neighbours 3 N at 2.43 Å
N ×3 at 0.0000 0.0000 0.0000; neighbours 6 Ca at 2.43 Å
Volume 71.8 Å³ per formula unit, formation energy -54 kcal/mol
Same arrangement of atoms: Sr2N, Ba2N

### Ca3N2
Space group P-3m1 (No. 164), 5 atoms in the conventional cell
Cell: a = 3.896 Å, c = 6.560 Å
Ca ×1 at 0.0000 0.0000 0.0000; neighbours 6 N at 2.74 Å
Ca ×2 at 0.6667 0.3333 0.3395; neighbours 4 N at 2.34–2.77 Å
N ×2 at 0.6667 0.3333 0.7611; neighbours 7 Ca at 2.34–2.77 Å
Volume 86.3 Å³ per formula unit, formation energy -87 kcal/mol
Same arrangement of atoms: Er2O3, Be3N2, Tb2O3, Sc2O3

### NaCaN
Space group P6_3mc (No. 186), 6 atoms in the conventional cell
Cell: a = 3.872 Å, c = 8.653 Å
Na ×2 at 0.6667 0.3333 0.7349; neighbours 3 N at 2.53 Å
Ca ×2 at 0.0000 0.0000 0.5118; neighbours 3 N at 2.36 Å
N ×2 at 0.3333 0.6667 0.5979; neighbours 3 Ca at 2.36 Å, 3 Na at 2.53 Å
Volume 56.2 Å³ per formula unit, formation energy -16 kcal/mol
Same arrangement of atoms: NaBaN

### Ca3Nb2N4
Space group P2_1/c (No. 14), 36 atoms in the conventional cell
Cell: a = 6.065 Å, b = 10.489 Å, c = 11.344 Å, β = 122.00 °
Ca ×4 at 0.7912 0.8762 0.4064; neighbours 4 N at 2.37–2.56 Å
Ca ×4 at 0.5199 0.1772 0.4105; neighbours 5 N at 2.44–3.14 Å
Ca ×4 at 0.6154 0.5053 0.3977; neighbours 5 N at 2.43–3.00 Å
Nb ×4 at 0.9977 0.4914 0.7380; neighbours 4 N at 1.90–2.22 Å, 2 Nb at 2.74–2.88 Å
Nb ×4 at 0.1733 0.7502 0.7596; neighbours 4 N at 1.91–2.30 Å, 2 Nb at 2.74–2.88 Å
N ×4 at 0.8026 0.6454 0.6927; neighbours 2 Nb at 1.90–2.24 Å, 3 Ca at 2.47–2.69 Å
N ×4 at 0.7460 0.3470 0.5797; neighbours 2 Nb at 1.91–2.22 Å, 3 Ca at 2.43–2.81 Å
N ×4 at 0.3514 0.5492 0.8096; neighbours 2 Nb at 1.94–2.30 Å, 4 Ca at 2.41–3.14 Å
N ×4 at 0.8576 0.3926 0.8591; neighbours 2 Nb at 1.95–2.22 Å, 4 Ca at 2.37–3.00 Å
Volume 153.0 Å³ per formula unit, formation energy -172 kcal/mol

### Ca5NbN5
Space group Cm (No. 8), 44 atoms in the conventional cell
Cell: a = 11.945 Å, b = 6.934 Å, c = 8.782 Å, β = 100.11 °
Ca ×4 at 0.3805 0.2594 0.8404; neighbours 5 N at 2.50–2.64 Å
Ca ×2 at 0.1244 0.0000 0.8232; neighbours 5 N at 2.45–2.53 Å
Ca ×2 at 0.2645 0.0000 0.5330; neighbours 5 N at 2.52–2.54 Å
Ca ×4 at 0.4963 0.2439 0.5083; neighbours 5 N at 2.30–2.61 Å
Ca ×4 at 0.6227 0.2403 0.1463; neighbours 4 N at 2.38–2.49 Å
Ca ×2 at 0.7578 0.0000 0.4899; neighbours 6 N at 2.38–2.89 Å
Ca ×2 at 0.8580 0.0000 0.1675; neighbours 4 N at 2.31–2.49 Å
Nb ×2 at 0.3679 0.0000 0.2208; neighbours 4 N at 1.92–1.99 Å
Nb ×2 at 0.6300 0.0000 0.7703; neighbours 4 N at 1.92–1.99 Å
N ×4 at 0.3079 0.2237 0.3241; neighbours 1 Nb at 1.99 Å, 5 Ca at 2.49–2.54 Å
N ×2 at 0.0064 0.0000 0.0307; neighbours 6 Ca at 2.31–2.64 Å
N ×2 at 0.3146 0.0000 0.0019; neighbours 1 Nb at 1.92 Å, 3 Ca at 2.50–2.53 Å
N ×2 at 0.4623 0.0000 0.6959; neighbours 1 Nb at 1.99 Å, 5 Ca at 2.44–2.54 Å
N ×4 at 0.6862 0.2264 0.6712; neighbours 1 Nb at 1.97 Å, 5 Ca at 2.46–2.53 Å
N ×2 at 0.5349 0.0000 0.2977; neighbours 1 Nb at 1.99 Å, 5 Ca at 2.48–2.89 Å
N ×2 at 0.6875 0.0000 0.9888; neighbours 1 Nb at 1.92 Å, 3 Ca at 2.34–2.38 Å
N ×2 at 0.9420 0.0000 0.6453; neighbours 6 Ca at 2.30–2.59 Å
Volume 179.0 Å³ per formula unit, formation energy -282 kcal/mol

Coordination of Ca by N alone, 1116 crystal sites

{"neighbours": "5", "share": "31%"}
{"neighbours": "6", "share": "31%"}
{"neighbours": "4", "share": "22%"}
{"neighbours": "3", "share": "6%"}
{"neighbours": "7", "share": "5%"}
{"neighbours": "8", "share": "3%"}
{"neighbours": "other", "share": "2%"}

Polymorphs of CaMnN2 (±3 kJ/mol)

a) P2_1, 52.4 Å³ per formula unit, energy above the lowest 36.1 kJ/mol; a = 5.236 Å, b = 10.322 Å, c = 15.500 Å, β = 90.1 °
   Ca: 6 N at 2.32–3.08 Å
   Mn: 4 N at 1.74–2.01 Å
   N: 2 Mn at 1.74–2.01 Å, 2 to 4 Ca at 2.32–3.08 Å
b) P6_3/mmc, 43.1 Å³ per formula unit, energy above the lowest 0.0 kJ/mol; a = 3.066 Å, c = 10.590 Å
   Ca: 6 N at 2.39 Å
   Mn: 6 N at 2.06 Å
   N: 3 Mn at 2.06 Å, 3 Ca at 2.39 Å

Crystal structures (±1.2 kcal/mol per atom)

### CaMnN2
Space group P2_1 (No. 4), 64 atoms in the conventional cell
Cell: a = 5.236 Å, b = 10.322 Å, c = 15.500 Å, β = 90.08 °
Ca ×2 at 0.2758 0.9907 0.1939
Ca ×2 at 0.7400 0.5110 0.3157
Ca ×2 at 0.7546 0.0120 0.3202
Ca ×2 at 0.2163 0.4971 0.1799
Ca ×2 at 0.1618 0.7518 0.0588
Ca ×2 at 0.6304 0.7812 0.4382
Ca ×2 at 0.8701 0.2842 0.4374
Ca ×2 at 0.3635 0.2090 0.0609
Mn ×2 at 0.3002 0.9810 0.9384
Mn ×2 at 0.7619 0.5218 0.5587
Mn ×2 at 0.7394 0.0213 0.5623
Mn ×2 at 0.2042 0.4805 0.9368
Mn ×2 at 0.1526 0.7243 0.8114
Mn ×2 at 0.6633 0.7712 0.6873
Mn ×2 at 0.8386 0.2664 0.6851
Mn ×2 at 0.3453 0.2290 0.8132
N ×2 at 0.3658 0.5454 0.0291
N ×2 at 0.9115 0.9652 0.4664
N ×2 at 0.5895 0.4702 0.4623
N ×2 at 0.1341 0.9973 0.0488
N ×2 at 0.3143 0.7361 0.2019
N ×2 at 0.8005 0.7669 0.2911
N ×2 at 0.7028 0.2607 0.2918
N ×2 at 0.1852 0.2276 0.2006
N ×2 at 0.2746 0.5570 0.8323
N ×2 at 0.8138 0.9458 0.6638
N ×2 at 0.6807 0.4380 0.6560
N ×2 at 0.2468 0.0620 0.8303
N ×2 at 0.2323 0.8084 0.9084
N ×2 at 0.7225 0.6875 0.5760
N ×2 at 0.7823 0.1879 0.5736
N ×2 at 0.2800 0.3108 0.9199
Volume 52.4 Å³ per formula unit, formation energy -50 kcal/mol

---

### CaMn2N2
Space group Amm2 (No. 38), 10 atoms in the conventional cell
Cell: a = 2.991 Å, b = 3.983 Å, c = 10.444 Å
Ca ×2 at 0.0000 0.0000 0.4799
Mn ×2 at 0.0000 0.5000 0.2886
Mn ×2 at 0.5000 0.0000 0.1473
N ×2 at 0.5000 0.5000 0.1611
N ×2 at 0.5000 0.5000 0.4229
Volume 62.2 Å³ per formula unit, formation energy -58 kcal/mol

---

### Ca7Mn2N6
Space group C2/m (No. 12), 30 atoms in the conventional cell
Cell: a = 7.109 Å, b = 11.381 Å, c = 6.052 Å, β = 91.25 °
Ca ×2 at 0.5000 0.0000 0.0000
Ca ×4 at 0.5000 0.1536 0.5000
Ca ×8 at 0.3506 0.6581 0.1702
Mn ×4 at 0.1722 0.0000 0.3739
N ×8 at 0.1941 0.8378 0.2365
N ×4 at 0.3202 0.0000 0.6791
Volume 244.8 Å³ per formula unit, formation energy -235 kcal/mol

---

### Ca5MnN4
Space group Pmmn (No. 59), 20 atoms in the conventional cell, origin choice 2
Cell: a = 7.506 Å, b = 7.906 Å, c = 5.839 Å
Ca ×8 at 0.0019 0.0512 0.7550
Ca ×2 at 0.2500 0.2500 0.2962
Mn ×2 at 0.7500 0.2500 0.2845
N ×4 at 0.5103 0.2500 0.0747
N ×4 at 0.2500 0.9920 0.5089
Volume 173.2 Å³ per formula unit, formation energy -151 kcal/mol

Crystal structures (±5 kJ/mol per atom)

Ca5Pb2N6
Space group C2/c (No. 15), 52 atoms in the conventional cell
Cell: a = 11.137 Å, b = 6.016 Å, c = 13.851 Å, β = 95.73 °
Ca ×4 at 0.5000 0.8636 0.2500; neighbours 4 N at 2.30–2.54 Å
Ca ×8 at 0.5964 0.2536 0.5280; neighbours 5 N at 2.43–2.86 Å
Ca ×8 at 0.6472 0.3921 0.2176; neighbours 5 N at 2.33–2.71 Å
Pb ×8 at 0.7935 0.1276 0.0875; neighbours 4 N at 2.11–2.25 Å
N ×8 at 0.6615 0.0002 0.1772; neighbours 1 Pb at 2.16 Å, 4 Ca at 2.30–2.61 Å
N ×8 at 0.7657 0.4945 0.0621; neighbours 2 Pb at 2.24–2.25 Å, 3 Ca at 2.43–2.71 Å
N ×8 at 0.9727 0.0363 0.1339; neighbours 1 Pb at 2.11 Å, 5 Ca at 2.33–2.86 Å
Volume 230.8 Å³ per formula unit, formation energy −318 kJ/mol

---

Ca2PbN2
Space group P-3m1 (No. 164), 5 atoms in the conventional cell
Cell: a = 4.048 Å, c = 6.479 Å
Ca ×2 at 0.6667 0.3333 0.6639; neighbours 4 N at 2.38–2.56 Å
Pb ×1 at 0.0000 0.0000 0.0000; neighbours 6 N at 2.92 Å
N ×2 at 0.6667 0.3333 0.2694; neighbours 4 Ca at 2.38–2.56 Å, 3 Pb at 2.92 Å
Volume 91.9 Å³ per formula unit, formation energy −74 kJ/mol

---

Ca4PbN4
Space group P-1 (No. 2), 18 atoms in the conventional cell
Cell: a = 6.129 Å, b = 6.151 Å, c = 9.217 Å, α = 72.05 °, β = 85.82 °, γ = 68.96 °
Ca ×2 at 0.2657 0.1781 0.1997; neighbours 4 N at 2.33–2.44 Å
Ca ×2 at 0.2533 0.7538 0.9966; neighbours 4 N at 2.37–2.46 Å
Ca ×2 at 0.2622 0.9464 0.5780; neighbours 5 N at 2.37–2.59 Å
Ca ×2 at 0.7483 0.4672 0.5916; neighbours 5 N at 2.45–2.56 Å
Pb ×2 at 0.2791 0.3940 0.7655; neighbours 4 N at 2.15–2.23 Å
N ×2 at 0.0029 0.7030 0.6060; neighbours 1 Pb at 2.23 Å, 5 Ca at 2.41–2.52 Å
N ×2 at 0.1465 0.1804 0.9558; neighbours 1 Pb at 2.15 Å, 3 Ca at 2.37–2.41 Å
N ×2 at 0.4984 0.5964 0.8019; neighbours 1 Pb at 2.23 Å, 5 Ca at 2.33–2.54 Å
N ×2 at 0.4944 0.8038 0.3863; neighbours 1 Pb at 2.22 Å, 5 Ca at 2.37–2.59 Å
Volume 154.1 Å³ per formula unit, formation energy −505 kJ/mol

---

CaPd2N2
Space group P-3m1 (No. 164), 5 atoms in the conventional cell
Cell: a = 3.261 Å, c = 6.977 Å
Ca ×1 at 0.0000 0.0000 0.5000; neighbours 6 N at 2.42 Å
Pd ×2 at 0.6667 0.3333 0.1479; neighbours 3 N at 2.10 Å
N ×2 at 0.6667 0.3333 0.7186; neighbours 3 Pd at 2.10 Å, 3 Ca at 2.42 Å
Volume 64.3 Å³ per formula unit, formation energy 99 kJ/mol

---

Ca2PdN2
Space group I4/mmm (No. 139), 10 atoms in the conventional cell
Cell: a = 3.539 Å, c = 12.612 Å
Ca ×4 at 0.0000 0.0000 0.1542; neighbours 5 N at 2.43–2.50 Å
Pd ×2 at 0.5000 0.5000 0.0000; neighbours 2 N at 1.93 Å
N ×4 at 0.5000 0.5000 0.1530; neighbours 1 Pd at 1.93 Å, 5 Ca at 2.43–2.50 Å
Volume 79.0 Å³ per formula unit, formation energy −246 kJ/mol

---

Ca4PtN4
Space group Pnma (No. 62), 36 atoms in the conventional cell
Cell: a = 13.419 Å, b = 3.346 Å, c = 14.363 Å
Ca ×4 at 0.5469 0.2500 0.7133; neighbours 5 N at 2.21–2.46 Å
Ca ×4 at 0.3861 0.2500 0.5373; neighbours 6 N at 2.27–2.54 Å
Ca ×4 at 0.8873 0.2500 0.4261; neighbours 4 N at 2.51–2.53 Å
Ca ×4 at 0.6958 0.2500 0.2573; neighbours 5 N at 2.25–2.53 Å
Pt ×4 at 0.9266 0.2500 0.6198; neighbours 2 Pt at 3.35 Å
N ×4 at 0.2440 0.2500 0.6236; neighbours 1 N at 1.33 Å, 5 Ca at 2.27–2.53 Å
N ×4 at 0.5617 0.2500 0.3517; neighbours 1 N at 1.33 Å, 5 Ca at 2.25–2.41 Å
N ×4 at 0.4840 0.2500 0.4087; neighbours 1 N at 1.33 Å, 5 Ca at 2.27–2.54 Å
N ×4 at 0.1755 0.2500 0.6904; neighbours 1 N at 1.33 Å, 5 Ca at 2.21–2.52 Å
Volume 161.2 Å³ per formula unit, formation energy −369 kJ/mol

---

Ca4PtN4
Space group P-1 (No. 2), 18 atoms in the conventional cell
Cell: a = 5.921 Å, b = 6.232 Å, c = 8.196 Å, α = 90.02 °, β = 106.50 °, γ = 108.49 °
Ca ×2 at 0.7377 0.2071 0.1541; neighbours 5 N at 2.32–2.69 Å
Ca ×2 at 0.2056 0.2884 0.9963; neighbours 5 N at 2.39–2.76 Å
Ca ×2 at 0.0435 0.2659 0.5767; neighbours 5 N at 2.35–2.77 Å
Ca ×2 at 0.5783 0.7888 0.6186; neighbours 5 N at 2.42–2.54 Å
Pt ×2 at 0.6164 0.2833 0.7625; neighbours 4 N at 1.95–2.15 Å
N ×2 at 0.2881 0.0145 0.6200; neighbours 1 Pt at 2.14 Å, 5 Ca at 2.32–2.54 Å
N ×2 at 0.7385 0.0461 0.8802; neighbours 1 Pt at 1.98 Å, 5 Ca at 2.39–2.69 Å
N ×2 at 0.4021 0.4967 0.7854; neighbours 1 Pt at 2.15 Å, 5 Ca at 2.35–2.49 Å
N ×2 at 0.1506 0.4467 0.2926; neighbours 1 Pt at 1.95 Å, 5 Ca at 2.37–2.77 Å
Volume 136.8 Å³ per formula unit, formation energy −397 kJ/mol

---

Ca7PtN6
Space group C2/c (No. 15), 56 atoms in the conventional cell
Cell: a = 16.933 Å, b = 6.306 Å, c = 11.958 Å, β = 134.51 °
Ca ×8 at 0.2494 0.0246 0.4521; neighbours 4 N at 2.40–2.53 Å
Ca ×8 at 0.1177 0.3856 0.6477; neighbours 5 N at 2.31–2.74 Å
Ca ×8 at 0.1203 0.1189 0.0870; neighbours 5 N at 2.32–2.72 Å
Ca ×4 at 0.0000 0.7278 0.7500; neighbours 4 N at 2.42–2.68 Å
Pt ×4 at 0.0000 0.2264 0.7500; neighbours 4 N at 1.95–2.11 Å
N ×8 at 0.9413 0.4420 0.5709; neighbours 1 Pt at 2.11 Å, 5 Ca at 2.31–2.52 Å
N ×8 at 0.9400 0.0620 0.8150; neighbours 1 Pt at 1.95 Å, 5 Ca at 2.32–2.68 Å
N ×8 at 0.2482 0.6427 0.8528; neighbours 6 Ca at 2.40–2.74 Å
Volume 227.6 Å³ per formula unit, formation energy −794 kJ/mol

Bond lengths by coordination number

bond	neighbours	average length, median (Å)	average length, middle 80% (Å)	crystals	example
Ca–N	8	2.65	2.48–2.67	8	Li2Ca3N6
Sr–N	8	2.78	2.68–2.85	9	LiSrAl3N4
Ba–N	8	2.99	2.87–3.18	13	LiBa2ReN4

Reaction energies between solids at 0 K

2 Ca3N2 + 3 HfTe2 = 6 CaTe + Hf3N4
Formation energies (kcal/mol): Ca3N2 −97.2; HfTe2 −68.5; CaTe −87.4; Hf3N4 −284.7.
ΔE = 6×(−87.4) + 1×(−284.7) − 2×(−97.2) − 3×(−68.5) ≈ −409 ± 15 kcal/mol

3 SrI2 + 2 LaBr3 = 3 SrBr2 + 2 LaI3
Formation energies (kcal/mol): SrI2 −135.7; LaBr3 −211.5; SrBr2 −169.7; LaI3 −160.9.
ΔE = 3×(−169.7) + 2×(−160.9) − 3×(−135.7) − 2×(−211.5) ≈ −1 ± 3 kcal/mol

3 Ag2Te + Lu2Se3 = 3 Ag2Se + Lu2Te3
Formation energies (kcal/mol): Ag2Te −8; Lu2Se3 −244; Ag2Se −10; Lu2Te3 −182.
ΔE = 3×(−10) + 1×(−182) − 3×(−8) − 1×(−244) = 56 ± 10 kcal/mol